Solid-state reactions, energies at 0 K (calculated, from a machine-learned potential)

2 CsBr + TlBr3 -> Cs2TlBr5
Formation energies (kcal/mol): CsBr -96; TlBr3 -48; Cs2TlBr5 -254.
ΔE = 1×(-254) − 2×(-96) − 1×(-48) = -14 ± 1.3 kcal/mol

3 TlCl + PdCl2 -> Tl3PdCl5
Formation energies (kcal/mol): TlCl -48.4; PdCl2 -43.1; Tl3PdCl5 -195.5.
ΔE = 1×(-195.5) − 3×(-48.4) − 1×(-43.1) ≈ -7 ± 1.5 kcal/mol

MnO + 9 CdO -> Cd9MnO10
Formation energies (kcal/mol): MnO -94.2; CdO -61.4; Cd9MnO10 -644.4.
ΔE = 1×(-644.4) − 1×(-94.2) − 9×(-61.4) ≈ 2 ± 8 kcal/mol

Sb2O3 + 3 Na2O -> 2 Na3SbO3
Formation energies (kcal/mol): Sb2O3 -171; Na2O -99; Na3SbO3 -286.
ΔE = 2×(-286) − 1×(-171) − 3×(-99) = -104 ± 5 kcal/mol

2 BaSe + MnSe -> Ba2MnSe3
Formation energies (kcal/mol): BaSe -110.4; MnSe -44.2; Ba2MnSe3 -270.0.
ΔE = 1×(-270.0) − 2×(-110.4) − 1×(-44.2) ≈ -5 ± 4 kcal/mol

NaF + YbF3 -> NaYbF4
Formation energies (kcal/mol): NaF -138; YbF3 -391; NaYbF4 -533.
ΔE = 1×(-533) − 1×(-138) − 1×(-391) = -4 ± 1 kcal/mol

SrF2 + ThF4 -> SrThF6
Formation energies (kcal/mol): SrF2 -294.4; ThF4 -505.4; SrThF6 -791.0.
ΔE = 1×(-791.0) − 1×(-294.4) − 1×(-505.4) ≈ 9 ± 1.3 kcal/mol

3 KF + ErF3 -> K3ErF6
Formation energies (kcal/mol): KF -135.8; ErF3 -408.0; K3ErF6 -824.3.
ΔE = 1×(-824.3) − 3×(-135.8) − 1×(-408.0) ≈ -9 ± 1.7 kcal/mol

4 CrO3 + Li2O -> Li2Cr4O13
Formation energies (kcal/mol): CrO3 -140.2; Li2O -143.6; Li2Cr4O13 -757.6.
ΔE = 1×(-757.6) − 4×(-140.2) − 1×(-143.6) ≈ -53 ± 7 kcal/mol

Ag2O + SO2 -> Ag2SO3
Formation energies (kcal/mol): Ag2O -8; SO2 -81; Ag2SO3 -117.
ΔE = 1×(-117) − 1×(-8) − 1×(-81) = -28 ± 3 kcal/mol

---

5 Na2O + Ta2O5 ⟶ 2 Na5TaO5   -148 ± 8 kcal/mol
HgS + ZnS ⟶ ZnHgS2   3 ± 2 kcal/mol

---

Fe2O3 + 5 K2O -> 2 K5FeO4
Formation energies (eV): Fe2O3 -8.61; K2O -3.63; K5FeO4 -15.51.
ΔE = 2×(-15.51) − 1×(-8.61) − 5×(-3.63) = -4.26 ± 0.3 eV

11 Al2O3 + Ag2O -> 2 AgAl11O17
Formation energies (eV): Al2O3 -17.4626; Ag2O -0.3605; AgAl11O17 -95.0936.
ΔE = 2×(-95.0936) − 11×(-17.4626) − 1×(-0.3605) ≈ 2.26 ± 0.7 eV

3 P2O5 + Bi2O3 -> 2 BiP3O9
Formation energies (eV): P2O5 -15.77; Bi2O3 -5.92; BiP3O9 -29.03.
ΔE = 2×(-29.03) − 3×(-15.77) − 1×(-5.92) = -4.83 ± 0.4 eV

CdO + 3 Rb2O -> Rb6CdO4
Formation energies (eV): CdO -2.66; Rb2O -3.36; Rb6CdO4 -13.69.
ΔE = 1×(-13.69) − 1×(-2.66) − 3×(-3.36) = -0.95 ± 0.18 eV

Tl2S + Sc2S3 -> 2 TlScS2
Formation energies (eV): Tl2S -0.872; Sc2S3 -11.074; TlScS2 -6.227.
ΔE = 2×(-6.227) − 1×(-0.872) − 1×(-11.074) ≈ -0.51 ± 0.18 eV

Sb2Se3 + 4 La2Se3 -> La8Sb2Se15
Formation energies (eV): Sb2Se3 -1.3906; La2Se3 -11.5151; La8Sb2Se15 -47.4757.
ΔE = 1×(-47.4757) − 1×(-1.3906) − 4×(-11.5151) ≈ -0.02 ± 0.8 eV

3 GeS2 + 2 Nd2S3 -> Nd4Ge3S12
Formation energies (eV): GeS2 -1.32; Nd2S3 -12.11; Nd4Ge3S12 -28.64.
ΔE = 1×(-28.64) − 3×(-1.32) − 2×(-12.11) = -0.46 ± 0.4 eV

3 Cs2Se + 7 Bi2Se3 -> 2 Cs3Bi7Se12
Formation energies (eV): Cs2Se -3.8755; Bi2Se3 -1.5285; Cs3Bi7Se12 -13.2174.
ΔE = 2×(-13.2174) − 3×(-3.8755) − 7×(-1.5285) ≈ -4.11 ± 1.2 eV

3 WO3 + Dy2O3 -> Dy2W3O12
Formation energies (eV): WO3 -8.82; Dy2O3 -19.39; Dy2W3O12 -47.63.
ΔE = 1×(-47.63) − 3×(-8.82) − 1×(-19.39) = -1.78 ± 0.3 eV

SnF4 + CuF2 -> CuSnF6
Formation energies (eV): SnF4 -12.91; CuF2 -5.60; CuSnF6 -19.02.
ΔE = 1×(-19.02) − 1×(-12.91) − 1×(-5.60) = -0.51 ± 0.06 eV

---

Yb2Se3 + Nd2Se3 → 2 YbNdSe3   -0.14 ± 0.3 eV
NaCl + TbCl3 → NaTbCl4   0.01 ± 0.04 eV
K2O + 4 WO3 → K2W4O13   -4.54 ± 0.3 eV
3 Cr2O3 + B2O3 → 2 Cr3BO6   -0.16 ± 0.3 eV

---

BaO + Er2O3 -> BaEr2O4
Formation energies (kJ/mol): BaO -553; Er2O3 -1899; BaEr2O4 -2482.
ΔE = 1×(-2482) − 1×(-553) − 1×(-1899) = -30 ± 11 kJ/mol

La2S3 + GeS2 -> La2GeS5
Formation energies (kJ/mol): La2S3 -1201; GeS2 -128; La2GeS5 -1368.
ΔE = 1×(-1368) − 1×(-1201) − 1×(-128) = -39 ± 18 kJ/mol

3 PbO + SeO2 -> Pb3SeO5
Formation energies (kJ/mol): PbO -217.4; SeO2 -230.0; Pb3SeO5 -992.8.
ΔE = 1×(-992.8) − 3×(-217.4) − 1×(-230.0) ≈ -111 ± 30 kJ/mol

2 HfF4 + LaF3 -> LaHf2F11
Formation energies (kJ/mol): HfF4 -1941; LaF3 -1725; LaHf2F11 -5592.
ΔE = 1×(-5592) − 2×(-1941) − 1×(-1725) = 15 ± 10 kJ/mol

PdO + 2 Eu2O3 -> PdEu4O7
Formation energies (kJ/mol): PdO -113; Eu2O3 -1667; PdEu4O7 -3449.
ΔE = 1×(-3449) − 1×(-113) − 2×(-1667) = -2 ± 19 kJ/mol

4 NaCl + KCl -> KNa4Cl5
Formation energies (kJ/mol): NaCl -412.8; KCl -436.9; KNa4Cl5 -2077.2.
ΔE = 1×(-2077.2) − 4×(-412.8) − 1×(-436.9) ≈ 11 ± 7 kJ/mol

WO3 + 2 SO3 -> WS2O9
Formation energies (kJ/mol): WO3 -850.90; SO3 -468.22; WS2O9 -1852.78.
ΔE = 1×(-1852.78) − 1×(-850.90) − 2×(-468.22) ≈ -65 ± 30 kJ/mol

5 TiO2 + 2 P2O5 -> Ti5P4O20
Formation energies (kJ/mol): TiO2 -948.7; P2O5 -1521.9; Ti5P4O20 -8181.6.
ΔE = 1×(-8181.6) − 5×(-948.7) − 2×(-1521.9) ≈ -394 ± 50 kJ/mol

3 ZnO + As2O3 -> Zn3As2O6
Formation energies (kJ/mol): ZnO -352.3; As2O3 -665.4; Zn3As2O6 -1777.6.
ΔE = 1×(-1777.6) − 3×(-352.3) − 1×(-665.4) ≈ -55 ± 18 kJ/mol

PtF4 + PbF2 -> PbPtF6
Formation energies (kJ/mol): PtF4 -605; PbF2 -672; PbPtF6 -1381.
ΔE = 1×(-1381) − 1×(-605) − 1×(-672) = -104 ± 6 kJ/mol

---

2 RbF + ZnF2 -> Rb2ZnF4   -16 ± 1.2 kcal/mol
2 P2O5 + MgO -> MgP4O11   -65 ± 6 kcal/mol